# Relaxed crystal structures (computed, machine-learned potential, ±0.05 eV/atom)

FeHf2C2S
Space group P-6m2 (No. 187), 6 atoms in the conventional cell
Cell: a = 3.353 Å, c = 8.140 Å
Hf ×2 at 0.3333 0.6667 0.2274; neighbours 3 C at 2.18 Å, 3 S at 2.68 Å, 3 Fe at 2.95 Å
Fe ×1 at 0.6667 0.3333 0.5000; neighbours 6 C at 2.29 Å, 6 Hf at 2.95 Å, 6 Fe at 3.35 Å
C ×2 at 0.0000 0.0000 0.3502; neighbours 3 Hf at 2.18 Å, 3 Fe at 2.29 Å
S ×1 at 0.6667 0.3333 0.0000; neighbours 6 Hf at 2.68 Å
Volume 79.3 Å³ per formula unit, formation energy -0.677 eV/atom

Ba2LaCrO6
Space group Fm-3m (No. 225), 40 atoms in the conventional cell
Cell: a = 8.410 Å
Ba ×8 at 0.2500 0.7500 0.7500; neighbours 12 O at 2.98 Å
La ×4 at 0.0000 0.5000 0.0000; neighbours 6 O at 2.33 Å
Cr ×4 at 0.0000 0.5000 0.5000; neighbours 6 O at 1.87 Å
O ×24 at 0.2228 0.0000 0.0000; neighbours 1 Cr at 1.87 Å, 1 La at 2.33 Å, 4 Ba at 2.98 Å
Volume 148.7 Å³ per formula unit, formation energy -2.808 eV/atom

MgGa
Space group Pm-3m (No. 221), 2 atoms in the conventional cell
Cell: a = 3.358 Å
Mg ×1 at 0.5000 0.5000 0.5000; neighbours 8 Ga at 2.91 Å, 6 Mg at 3.36 Å
Ga ×1 at 0.0000 0.0000 0.0000; neighbours 8 Mg at 2.91 Å
Volume 37.9 Å³ per formula unit, formation energy -0.116 eV/atom